# Hg–I compounds (computed, from a machine-learned potential, ±3 kJ/mol per atom of the compound)

- Hg2I2: I per Hg 1.00, formation energy per Hg -57 kJ/mol, formation energy per I -57 kJ/mol
- HgI2: I per Hg 2.00, formation energy per Hg -105 kJ/mol, formation energy per I -53 kJ/mol

Hg2I2 + I2 → 2 HgI2: -95 ± 11 kJ/mol, or -48 per I

* * *

# Mixtures of solids and their lowest-energy products at 0 K

Hg2I2 + 2 CsI → Hg + Cs2HgI4
Formation energies (kcal/mol): Hg2I2 −27.47; CsI −83.22; Hg 0.00; Cs2HgI4 −196.37.
ΔE = 1×(0.00) + 1×(−196.37) − 1×(−27.47) − 2×(−83.22) ≈ −2 ± 4 kcal/mol

Tb2Se3 + SnSe: no products of lower energy found

TbBr3 + NdBr3: no products of lower energy found

EuCl2 + GdCl3: no products of lower energy found

GdBr3 + TbBr3: no products of lower energy found

2 BiI3 + 9 Pd → 2 Pd3Bi + 3 PdI2
Formation energies (kcal/mol): BiI3 −36.6; Pd 0.0; Pd3Bi −27.1; PdI2 −18.4.
ΔE = 2×(−27.1) + 3×(−18.4) − 2×(−36.6) − 9×(0.0) ≈ −36 ± 8 kcal/mol

Tl2Te3 + 2 Nd → 2 Tl + Nd2Te3
Formation energies (kcal/mol): Tl2Te3 −19.4; Nd 0.0; Tl 0.0; Nd2Te3 −198.7.
ΔE = 2×(0.0) + 1×(−198.7) − 1×(−19.4) − 2×(0.0) ≈ −179 ± 6 kcal/mol

RuBr3 + LiBr: no products of lower energy found

IrCl3 + YbCl3: no products of lower energy found

3 MnO + 2 Sc → 3 Mn + Sc2O3
Formation energies (kcal/mol): MnO −94; Sc 0; Mn 0; Sc2O3 −459.
ΔE = 3×(0) + 1×(−459) − 3×(−94) − 2×(0) = −177 ± 4 kcal/mol

* * *

# HgIn2Te4 polymorphs (±5 kJ/mol)

1) I-4, 238.4 Å³ per formula unit, energy above the lowest 0.0 kJ/mol; a = 6.219 Å, c = 12.328 Å
   In (0.000, 0.500, 0.750): 4 Te at 2.80 Å
   In (0.000, 0.000, 0.500): 4 Te at 2.78 Å
   Hg (0.500, 0.500, 0.500): 4 Te at 2.81 Å
   Te (0.721, 0.225, 0.861): 2 In at 2.78 Å, 1 Hg at 2.81 Å

2) I-4m2, 211.6 Å³ per formula unit, energy above the lowest 143.7 kJ/mol; a = 6.001 Å, c = 11.752 Å
   In (0.500, 0.000, 0.750): 6 Te at 2.87–3.00 Å
   In (0.000, 0.000, 0.000): 6 Te at 2.90–3.00 Å
   Hg (0.000, 0.500, 0.750): 6 Te at 3.00 Å
   Te (0.500, 0.000, 0.994): 3 In at 2.87–3.00 Å, 1 Hg at 3.01 Å
   Te (0.500, 0.500, 0.747): 3 In at 2.90–3.00 Å, 2 Hg at 3.00 Å

* * *

# Relaxed crystal structures (±5 kJ/mol per atom)

### Sc2HgIn
Space group Fm-3m (No. 225), 16 atoms in the conventional cell
Cell: a = 6.993 Å
Sc ×8 at 0.7500 0.2500 0.7500; neighbours 4 In at 3.03 Å, 4 Hg at 3.03 Å, 6 Sc at 3.50 Å
In ×4 at 0.0000 0.5000 0.5000; neighbours 8 Sc at 3.03 Å
Hg ×4 at 0.0000 0.5000 0.0000; neighbours 8 Sc at 3.03 Å
Volume 85.5 Å³ per formula unit, formation energy -201 kJ/mol

### HgIn2Se4
Space group I-4 (No. 82), 14 atoms in the conventional cell
Cell: a = 5.820 Å, c = 11.474 Å
In ×2 at 0.5000 0.5000 0.5000; neighbours 4 Se at 2.59 Å
In ×2 at 0.5000 0.0000 0.2500; neighbours 4 Se at 2.58 Å
Hg ×2 at 0.5000 0.0000 0.7500; neighbours 4 Se at 2.65 Å
Se ×8 at 0.2305 0.2206 0.3895; neighbours 2 In at 2.58 Å, 1 Hg at 2.65 Å
Volume 194.3 Å³ per formula unit, formation energy -396 kJ/mol

### Sm2HgIn
Space group Fm-3m (No. 225), 16 atoms in the conventional cell
Cell: a = 7.537 Å
Sm ×8 at 0.2500 0.2500 0.7500; neighbours 4 Hg at 3.26 Å, 4 In at 3.26 Å, 6 Sm at 3.77 Å
In ×4 at 0.0000 0.5000 0.0000; neighbours 8 Sm at 3.26 Å
Hg ×4 at 0.0000 0.0000 0.0000; neighbours 8 Sm at 3.26 Å
Volume 107.0 Å³ per formula unit, formation energy -243 kJ/mol

* * *

# LiHg2In4O8 polymorphs (±2 kcal/mol)

A) F-43m, 213.4 Å³ per formula unit, relative energy 74.2 kcal/mol
   Li: 4 O at 1.75 Å
   In: 6 O at 2.15–2.30 Å
   Hg: 4 O at 2.31–2.35 Å
   O: 0 to 1 Li at 1.75 Å, 3 In at 2.15–2.30 Å, 1 Hg at 2.31–2.35 Å
B) Cm, 202.7 Å³ per formula unit, relative energy 0.0 kcal/mol
   Li: 3 O at 1.93–2.05 Å
   In: 6 O at 2.13–2.27 Å
   Hg: 4 O at 2.13–2.47 Å
   O: 0 to 1 Li at 1.93–2.05 Å, 3 In at 2.13–2.27 Å, 1 Hg at 2.13–2.47 Å

* * *

# Hg3In2Te6 polymorphs (±1.7 kcal/mol)

A) C2, 370.5 Å³ per formula unit, energy above the lowest 0.0 kcal/mol
   In: 4 Te at 2.78–2.80 Å
   Hg: 4 Te at 2.72–2.94 Å
   Te: 1 to 2 In at 2.78–2.80 Å, 1 to 3 Hg at 2.72–2.94 Å

B) P1, 325.1 Å³ per formula unit, energy above the lowest 29.4 kcal/mol
   In: 6 Te at 2.98–3.18 Å
   Hg: 4 to 5 Te at 2.72–3.32 Å
   Te: 0 to 4 Hg at 2.72–3.32 Å, 0 to 1 Te at 2.77 Å, 0 to 6 In at 2.98–3.18 Å

* * *

# Isostructural L2HgIn, L = Pm, Eu, Gd, Dy and Er, Fm-3m (No. 225) (±0.05 eV/atom)

| compound | a (Å) | L–Hg distance (Å) | formation energy (eV/atom) |
| --- | --- | --- | --- |
| Pm2HgIn | 7.555 | 3.27 | -0.618 |
| Eu2HgIn | 7.833 | 3.39 | -0.586 |
| Gd2HgIn | 7.464 | 3.23 | -0.611 |
| Dy2HgIn | 7.384 | 3.20 | -0.619 |
| Er2HgIn | 7.327 | 3.17 | -0.602 |

* * *

# HgIn3 polymorphs (±7 meV/atom)

1) Cm, 99.2 Å³ per formula unit, energy above the lowest 0 meV/atom
   In: 3 Hg at 3.00–3.20 Å, 6 In at 3.03–3.36 Å
   In: 2 Hg at 3.01–3.09 Å, 6 In at 3.03–3.24 Å
   Hg: 8 In at 3.00–3.20 Å
2) P6_3/mmc, 99.3 Å³ per formula unit, energy above the lowest 11 meV/atom
   In: 8 In at 3.23–3.31 Å, 4 Hg at 3.25–3.29 Å
   Hg: 12 In at 3.25–3.29 Å